CsMg14TiO16 polymorphs (computed, machine-learned potential, ±7 meV/atom)

a) Pm, 400.0 Å³ per formula unit, relative energy 0 meV/atom; a = 8.275 Å, b = 4.115 Å, c = 11.745 Å, β = 90.5 °
   Cs: 5 O at 2.74–3.49 Å
   Mg: 5 to 6 O at 1.94–2.48 Å
   Ti: 6 O at 1.88–2.13 Å
   O: 3 to 6 Mg at 1.94–2.48 Å, 0 to 2 Ti at 1.88–2.13 Å, 0 to 2 Cs at 2.74–3.49 Å

b) Pm, 365.3 Å³ per formula unit, relative energy 34 meV/atom; a = 8.207 Å, b = 4.056 Å, c = 10.980 Å, β = 91.7 °
   Cs: 8 O at 2.67–4.02 Å
   Mg: 4 to 6 O at 1.93–2.48 Å
   Ti: 6 O at 1.97–2.10 Å
   O: 3 to 6 Mg at 1.93–2.48 Å, 0 to 2 Ti at 1.97–2.10 Å, 0 to 2 Cs at 2.67–4.02 Å